## Crystal structure (calculated, ±1.2 kcal/mol per atom)

Pr8Ni18P11
Space group P-6m2 (No. 187), 74 atoms in the conventional cell
Cell: a = 18.241 Å, c = 3.889 Å
Pr ×3 at 0.4766 0.5234 0.0000
Pr ×3 at 0.2600 0.7400 0.0000
Pr ×3 at 0.7791 0.2209 0.5000
Pr ×6 at 0.0011 0.2186 0.5000
Pr ×1 at 0.0000 0.0000 0.5000
Ni ×3 at 0.7100 0.2900 0.0000
Ni ×6 at 0.0763 0.3705 0.0000
Ni ×6 at 0.4013 0.0310 0.5000
Ni ×3 at 0.1844 0.8156 0.5000
Ni ×3 at 0.4059 0.5941 0.5000
Ni ×3 at 0.0732 0.9268 0.0000
Ni ×6 at 0.4998 0.1310 0.0000
Ni ×3 at 0.6159 0.3841 0.5000
Ni ×3 at 0.8545 0.1455 0.0000
P ×1 at 0.3333 0.6667 0.5000
P ×3 at 0.1453 0.8547 0.0000
P ×6 at 0.1175 0.4495 0.5000
P ×3 at 0.5474 0.4526 0.5000
P ×6 at 0.3594 0.0711 0.0000
P ×3 at 0.9276 0.0724 0.0000
Volume 560.3 Å³ per formula unit, formation energy -862 kcal/mol

## Crystal structures (±0.05 eV/atom)

Ca2Co12P7
Space group P-6 (No. 174), 21 atoms in the conventional cell
Cell: a = 9.019 Å, c = 3.560 Å
Ca ×1 at 0.6667 0.3333 0.5000; neighbours 6 P at 2.82 Å, 12 Co at 2.92–3.39 Å, 2 Ca at 3.56 Å
Ca ×1 at 0.3333 0.6667 0.0000; neighbours 6 P at 2.84 Å, 12 Co at 2.95–3.17 Å, 2 Ca at 3.56 Å
Co ×3 at 0.3832 0.4349 0.5000; neighbours 4 P at 2.25–2.32 Å, 5 Co at 2.56–2.60 Å, 3 Ca at 2.95–3.12 Å
Co ×3 at 0.2333 0.1024 0.5000; neighbours 5 P at 2.24–2.55 Å, 9 Co at 2.60–3.16 Å, 1 Ca at 3.39 Å
Co ×3 at 0.7273 0.8814 0.0000; neighbours 4 P at 2.14–2.27 Å, 7 Co at 2.51–2.68 Å, 1 Ca at 3.08 Å
Co ×3 at 0.9422 0.3759 0.0000; neighbours 4 P at 2.25–2.28 Å, 5 Co at 2.51–2.71 Å, 3 Ca at 2.92–3.17 Å
P ×1 at 0.0000 0.0000 0.0000; neighbours 9 Co at 2.14–2.55 Å
P ×3 at 0.4062 0.2922 0.0000; neighbours 7 Co at 2.19–2.42 Å, 2 Ca at 2.82 Å
P ×3 at 0.5974 0.7093 0.5000; neighbours 7 Co at 2.24–2.32 Å, 2 Ca at 2.84 Å
Volume 250.8 Å³ per formula unit, formation energy -0.700 eV/atom
Same arrangement of atoms: Zr2Co12P7, Er2Fe12P7, Ti2Co12P7, Sc2Ru12P7

Mg3V2O8
Space group Cmce (No. 64), 52 atoms in the conventional cell
Cell: a = 6.024 Å, b = 11.407 Å, c = 8.275 Å
Mg ×4 at 0.0000 0.5000 0.5000; neighbours 6 O at 2.03–2.12 Å
Mg ×8 at 0.2500 0.1350 0.2500; neighbours 6 O at 2.02–2.12 Å
V ×8 at 0.5000 0.3795 0.3794; neighbours 4 O at 1.69–1.80 Å
O ×16 at 0.2287 0.3821 0.0018; neighbours 1 V at 1.69 Å, 2 Mg at 2.10–2.12 Å
O ×8 at 0.0000 0.0037 0.2450; neighbours 1 V at 1.80 Å, 3 Mg at 2.03–2.12 Å
O ×8 at 0.5000 0.2515 0.2721; neighbours 1 V at 1.71 Å, 2 Mg at 2.02 Å
Volume 142.1 Å³ per formula unit, formation energy -2.796 eV/atom

GdO2
Space group P4/nmm (No. 129), 6 atoms in the conventional cell, origin choice 2
Cell: a = 3.329 Å, c = 6.449 Å
Gd ×2 at 0.7500 0.7500 0.7285; neighbours 9 O at 2.34–2.43 Å
O ×2 at 0.7500 0.2500 0.0000; neighbours 4 Gd at 2.42 Å
O ×2 at 0.2500 0.2500 0.6350; neighbours 5 Gd at 2.34–2.43 Å
Volume 35.7 Å³ per formula unit, formation energy -2.968 eV/atom
Same arrangement of atoms: TbS2, SmS2, ErS2, YbS2

CdInBr3
Space group Pnma (No. 62), 20 atoms in the conventional cell
Cell: a = 9.426 Å, b = 4.065 Å, c = 15.184 Å
Cd ×4 at 0.3332 0.7500 0.5567; neighbours 6 Br at 2.67–2.81 Å
In ×4 at 0.0489 0.7500 0.3229; neighbours 8 Br at 3.27–3.47 Å
Br ×4 at 0.8346 0.7500 0.5062; neighbours 2 Cd at 2.75 Å, 3 In at 3.44–3.47 Å
Br ×4 at 0.2153 0.7500 0.7163; neighbours 1 Cd at 2.67 Å, 4 In at 3.27–3.42 Å
Br ×4 at 0.4762 0.7500 0.3950; neighbours 3 Cd at 2.80 Å, 1 In at 3.38 Å
Volume 145.4 Å³ per formula unit, formation energy -0.940 eV/atom